## Relaxed crystal structure (computed, ±0.03 eV per atom)

### Cs2KHoCl6
Space group Fm-3m (No. 225), 40 atoms in the conventional cell
Cell: a = 11.047 Å
Cs ×8 at 0.2500 0.7500 0.2500
K ×4 at 0.0000 0.5000 0.0000
Ho ×4 at 0.5000 0.0000 0.5000
Cl ×24 at 0.2646 0.0000 0.5000
Volume 337.0 Å³ per formula unit, formation energy -24.97 eV per formula unit

* * *

## Relaxed crystal structures (±0.07 eV per atom)

Na14Ca6Sn2Si5S7O48
Space group P1 (No. 1), 246 atoms in the conventional cell
Cell: a = 9.033 Å, b = 15.674 Å, c = 22.260 Å, α = 90.80 °, β = 91.25 °, γ = 90.94 °
Na: neighbours 5 to 8 O at 2.12–3.05 Å
Ca: neighbours 6 to 9 O at 2.16–3.15 Å
Si: neighbours 4 O at 1.59–1.72 Å
Sn: neighbours 6 O at 1.92–2.54 Å
S: neighbours 4 O at 1.44–1.52 Å
O: neighbours 0 to 1 S at 1.44–1.52 Å, 0 to 2 Ca at 2.16–3.15 Å, 0 to 1 Si at 1.59–1.72 Å, 0 to 3 Na at 2.12–3.05 Å, 0 to 1 Sn at 1.92–2.54 Å
Volume 1050.1 Å³ per formula unit, formation energy -197.00 eV per formula unit

---

RbSb3S5O
Space group P-1 (No. 2), 20 atoms in the conventional cell
Cell: a = 6.805 Å, b = 8.676 Å, c = 8.899 Å, α = 77.89 °, β = 86.59 °, γ = 88.58 °
Rb ×2 at 0.2101 0.9018 0.0967; neighbours 2 O at 2.84–3.05 Å, 5 S at 3.27–3.65 Å
Sb ×2 at 0.3437 0.6297 0.6757; neighbours 4 S at 2.46–2.72 Å
Sb ×2 at 0.7448 0.8138 0.4373; neighbours 3 S at 2.46–2.48 Å
Sb ×2 at 0.8185 0.6303 0.8905; neighbours 1 O at 2.14 Å, 2 S at 2.39–2.44 Å
S ×2 at 0.5080 0.7746 0.8463; neighbours 2 Sb at 2.44–2.49 Å, 2 Rb at 3.27–3.58 Å
S ×2 at 0.3848 0.8457 0.4486; neighbours 2 Sb at 2.46 Å, 1 Rb at 3.35 Å
S ×2 at 0.7191 0.5469 0.6006; neighbours 2 Sb at 2.47–2.72 Å
S ×2 at 0.0402 0.8196 0.7401; neighbours 2 Sb at 2.39–2.72 Å, 2 Rb at 3.44–3.65 Å
S ×2 at 0.6496 0.7620 0.1882; neighbours 1 O at 1.67 Å, 1 Sb at 2.48 Å
O ×2 at 0.1520 0.2433 0.9303; neighbours 1 S at 1.67 Å, 1 Sb at 2.14 Å, 2 Rb at 2.84–3.05 Å
Volume 256.4 Å³ per formula unit, formation energy -5.65 eV per formula unit

---

CdCu3YSe4
Space group P-43m (No. 215), 9 atoms in the conventional cell
Cell: a = 5.972 Å
Y ×1 at 0.0000 0.0000 0.0000; neighbours 4 Se at 2.60 Å
Cd ×1 at 0.5000 0.5000 0.5000; neighbours 4 Se at 2.58 Å
Cu ×3 at 0.0000 0.5000 0.0000; neighbours 4 Se at 2.59 Å
Se ×4 at 0.2509 0.2509 0.2509; neighbours 1 Cd at 2.58 Å, 3 Cu at 2.59 Å, 1 Y at 2.60 Å
Volume 213.0 Å³ per formula unit, formation energy -6.36 eV per formula unit

---

KH2B5O9
Space group P2_1/c (No. 14), 68 atoms in the conventional cell
Cell: a = 7.656 Å, b = 9.002 Å, c = 12.206 Å, β = 119.41 °
K ×4 at 0.3507 0.0750 0.2352; neighbours 7 O at 2.64–3.00 Å
B ×4 at 0.0461 0.3431 0.4288; neighbours 3 O at 1.34–1.39 Å
B ×4 at 0.8809 0.1496 0.4736; neighbours 3 O at 1.34–1.38 Å
B ×4 at 0.5162 0.2519 0.0346; neighbours 3 O at 1.35–1.38 Å
B ×4 at 0.7775 0.2036 0.2531; neighbours 4 O at 1.46–1.48 Å
B ×4 at 0.2431 0.5637 0.4257; neighbours 3 O at 1.34–1.38 Å
H ×4 at 0.3032 0.4102 0.9709; neighbours 1 O at 0.97 Å
H ×4 at 0.9511 0.0784 0.6463; neighbours 1 O at 0.97 Å
O ×4 at 0.7500 0.1317 0.3506; neighbours 2 B at 1.34–1.46 Å, 1 K at 2.71 Å
O ×4 at 0.9232 0.3268 0.3049; neighbours 2 B at 1.34–1.48 Å, 1 K at 2.94 Å
O ×4 at 0.0331 0.2540 0.5172; neighbours 2 B at 1.38 Å, 1 K at 3.00 Å
O ×4 at 0.5960 0.1468 0.9888; neighbours 2 B at 1.38 Å
O ×4 at 0.1866 0.4539 0.4808; neighbours 2 B at 1.37 Å, 1 K at 2.73 Å
O ×4 at 0.5851 0.2685 0.1594; neighbours 2 B at 1.35–1.47 Å, 2 K at 2.96–2.98 Å
O ×4 at 0.3628 0.3327 0.9443; neighbours 1 H at 0.97 Å, 1 B at 1.36 Å, 1 K at 2.64 Å
O ×4 at 0.8508 0.0915 0.1979; neighbours 2 B at 1.34–1.47 Å
O ×4 at 0.8584 0.0624 0.5578; neighbours 1 H at 0.97 Å, 1 B at 1.37 Å
Volume 183.2 Å³ per formula unit, formation energy -41.59 eV per formula unit

---

Ag2MgO4
Space group P-1 (No. 2), 14 atoms in the conventional cell
Cell: a = 3.229 Å, b = 7.427 Å, c = 7.791 Å, α = 78.73 °, β = 83.74 °, γ = 79.07 °
Mg ×2 at 0.0035 0.1807 0.6857; neighbours 5 O at 2.01–2.13 Å
Ag ×2 at 0.2836 0.5394 0.6749; neighbours 5 O at 1.93–2.63 Å
Ag ×2 at 0.2465 0.1845 0.0307; neighbours 4 O at 1.96–2.04 Å
O ×2 at 0.0530 0.6182 0.1486; neighbours 3 Ag at 1.99–2.63 Å, 1 Mg at 2.13 Å
O ×2 at 0.1308 0.7714 0.7621; neighbours 2 Ag at 1.93–1.96 Å
O ×2 at 0.5214 0.6851 0.4500; neighbours 2 Ag at 2.03–2.06 Å, 2 Mg at 2.07 Å
O ×2 at 0.5287 0.0635 0.8247; neighbours 2 Ag at 2.01–2.04 Å, 2 Mg at 2.01–2.07 Å
Volume 89.7 Å³ per formula unit, formation energy -4.76 eV per formula unit

---

NdSF
Space group P4/nmm (No. 129), 6 atoms in the conventional cell, origin choice 2
Cell: a = 3.902 Å, c = 6.852 Å
Nd ×2 at 0.7500 0.7500 0.7703; neighbours 4 F at 2.51 Å, 5 S at 2.87–2.88 Å
S ×2 at 0.2500 0.2500 0.6481; neighbours 5 Nd at 2.87–2.88 Å
F ×2 at 0.2500 0.7500 0.0000; neighbours 4 Nd at 2.51 Å
Volume 52.2 Å³ per formula unit, formation energy -10.04 eV per formula unit

---

Th2P11
Space group P2_1/c (No. 14), 156 atoms in the conventional cell
Cell: a = 17.232 Å, b = 10.139 Å, c = 19.081 Å, β = 117.24 °
P ×4 at 0.4220 0.1028 0.0309; neighbours 2 P at 2.20–2.23 Å, 3 Th at 2.93–3.73 Å
P ×4 at 0.0974 0.1148 0.0251; neighbours 1 P at 2.19 Å, 3 Th at 2.94–3.09 Å
P ×4 at 0.7698 0.1147 0.0239; neighbours 1 P at 2.19 Å, 3 Th at 2.90–3.14 Å
P ×4 at 0.4021 0.0997 0.9083; neighbours 2 P at 2.20 Å, 4 Th at 3.02–3.77 Å
P ×4 at 0.0485 0.1056 0.8974; neighbours 2 P at 2.19 Å, 4 Th at 2.95–3.70 Å
P ×4 at 0.7189 0.1070 0.8957; neighbours 2 P at 2.19 Å, 4 Th at 3.00–3.67 Å
P ×4 at 0.5667 0.3920 0.6028; neighbours 2 P at 2.21–2.23 Å, 3 Th at 2.92–3.85 Å
P ×4 at 0.9690 0.3954 0.6344; neighbours 2 P at 2.20–2.22 Å, 2 Th at 2.93–2.95 Å
P ×4 at 0.3012 0.3975 0.6386; neighbours 2 P at 2.20–2.23 Å, 2 Th at 2.93–2.97 Å
P ×4 at 0.5007 0.6002 0.8688; neighbours 3 P at 2.21–2.25 Å, 1 Th at 3.21 Å
P ×4 at 0.8342 0.5964 0.8668; neighbours 3 P at 2.22–2.25 Å, 1 Th at 3.24 Å
P ×4 at 0.1655 0.5957 0.8690; neighbours 3 P at 2.22–2.26 Å, 1 Th at 3.26 Å
P ×4 at 0.5248 0.6105 0.1632; neighbours 2 P at 2.21–2.24 Å, 3 Th at 3.05–3.58 Å
P ×4 at 0.1860 0.6167 0.1630; neighbours 2 P at 2.22 Å, 3 Th at 2.99–3.24 Å
P ×4 at 0.8590 0.6160 0.1646; neighbours 2 P at 2.22–2.25 Å, 3 Th at 3.05–3.36 Å
P ×4 at 0.5540 0.5979 0.2899; neighbours 3 P at 2.18–2.24 Å, 2 Th at 2.98–3.67 Å
P ×4 at 0.2303 0.6156 0.2928; neighbours 2 P at 2.21–2.23 Å, 2 Th at 2.92–3.23 Å
P ×4 at 0.8875 0.6039 0.2917; neighbours 3 P at 2.17–2.25 Å, 2 Th at 2.93–3.65 Å
P ×4 at 0.5221 0.3930 0.3005; neighbours 2 P at 2.18 Å, 3 Th at 2.93–3.86 Å
P ×4 at 0.1879 0.4159 0.3066; neighbours 2 P at 2.21 Å, 3 Th at 2.91–3.61 Å
P ×4 at 0.8498 0.4029 0.3015; neighbours 2 P at 2.17–2.19 Å, 3 Th at 2.91–3.82 Å
P ×4 at 0.3803 0.4070 0.2275; neighbours 2 P at 2.19–2.25 Å, 2 Th at 2.93–2.98 Å
P ×4 at 0.0460 0.4081 0.2283; neighbours 2 P at 2.21–2.26 Å, 2 Th at 2.96–3.01 Å
P ×4 at 0.7095 0.4214 0.2224; neighbours 2 P at 2.19–2.24 Å, 2 Th at 2.96 Å
P ×4 at 0.3573 0.3906 0.1021; neighbours 3 P at 2.20–2.25 Å, 1 Th at 3.21 Å
P ×4 at 0.0247 0.3952 0.1027; neighbours 3 P at 2.22–2.26 Å, 2 Th at 3.24–3.81 Å
P ×4 at 0.6936 0.3979 0.0997; neighbours 3 P at 2.22–2.24 Å, 2 Th at 3.17–3.89 Å
P ×4 at 0.3228 0.5995 0.0719; neighbours 2 P at 2.19 Å, 2 Th at 2.89–3.01 Å
P ×4 at 0.9935 0.6045 0.0662; neighbours 2 P at 2.19–2.22 Å, 2 Th at 2.94–2.99 Å
P ×4 at 0.6606 0.6075 0.0643; neighbours 2 P at 2.20–2.22 Å, 2 Th at 2.94–3.07 Å
P ×4 at 0.4824 0.3969 0.0072; neighbours 3 P at 2.20–2.25 Å, 1 Th at 3.11 Å
P ×4 at 0.1482 0.3972 0.0090; neighbours 3 P at 2.19–2.25 Å, 1 Th at 2.98 Å
P ×4 at 0.8180 0.3987 0.0066; neighbours 3 P at 2.19–2.26 Å, 1 Th at 3.02 Å
Th ×4 at 0.4119 0.6907 0.5352; neighbours 13 P at 2.89–3.85 Å, 3 Th at 4.31–4.84 Å
Th ×4 at 0.0880 0.6792 0.5305; neighbours 12 P at 2.93–3.70 Å, 4 Th at 4.29–4.86 Å
Th ×4 at 0.7613 0.6771 0.5271; neighbours 12 P at 2.93–3.67 Å, 4 Th at 4.35–4.86 Å
Th ×4 at 0.3731 0.8002 0.7353; neighbours 12 P at 2.92–3.86 Å, 2 Th at 4.31–4.83 Å
Th ×4 at 0.0489 0.7997 0.7275; neighbours 13 P at 2.91–3.81 Å, 2 Th at 4.29–4.83 Å
Th ×4 at 0.7106 0.7868 0.7225; neighbours 13 P at 2.91–3.89 Å, 2 Th at 4.35–4.84 Å
Volume 247.0 Å³ per formula unit, formation energy -7.80 eV per formula unit

---

Ag3Bi8S13
Space group C2/m (No. 12), 48 atoms in the conventional cell
Cell: a = 13.070 Å, b = 4.086 Å, c = 21.348 Å, β = 93.76 °
Ag ×4 at 0.0854 0.5000 0.3745; neighbours 6 S at 2.70–2.97 Å
Ag ×2 at 0.5000 0.5000 0.0000; neighbours 6 S at 2.51–2.85 Å
Bi ×4 at 0.3091 0.0000 0.2951; neighbours 6 S at 2.68–2.99 Å
Bi ×4 at 0.1395 0.0000 0.5410; neighbours 6 S at 2.78–2.84 Å
Bi ×4 at 0.0296 0.0000 0.2140; neighbours 6 S at 2.60–3.03 Å
Bi ×4 at 0.2445 0.5000 0.0830; neighbours 5 S at 2.59–2.84 Å
S ×4 at 0.2207 0.0000 0.4210; neighbours 4 Bi at 2.82–2.99 Å, 2 Ag at 2.84 Å
S ×4 at 0.3566 0.0000 0.0258; neighbours 3 Bi at 2.59–2.84 Å, 2 Ag at 2.85 Å
S ×4 at 0.3906 0.0000 0.1833; neighbours 3 Bi at 2.68–2.78 Å
S ×4 at 0.0536 0.0000 0.6568; neighbours 4 Bi at 2.78–3.03 Å, 2 Ag at 2.79 Å
S ×4 at 0.1691 0.5000 0.2620; neighbours 1 Ag at 2.70 Å, 4 Bi at 2.80–2.88 Å
S ×2 at 0.0000 0.5000 0.5000; neighbours 4 Bi at 2.84 Å, 2 Ag at 2.97 Å
S ×4 at 0.1026 0.0000 0.1035; neighbours 1 Ag at 2.51 Å, 3 Bi at 2.60–2.81 Å
Volume 568.8 Å³ per formula unit, formation energy -5.93 eV per formula unit